# Relaxed crystal structures (computed, from a machine-learned potential, ±0.05 eV/atom)

Ru2Si
Space group Pnma (No. 62), 12 atoms in the conventional cell
Cell: a = 5.268 Å, b = 3.984 Å, c = 7.395 Å
Si ×4 at 0.7979 0.7500 0.9008; neighbours 10 Ru at 2.43–2.85 Å
Ru ×4 at 0.0154 0.2500 0.7878; neighbours 5 Si at 2.45–2.85 Å, 8 Ru at 2.69–2.82 Å
Ru ×4 at 0.3326 0.7500 0.9353; neighbours 5 Si at 2.43–2.83 Å, 8 Ru at 2.73–2.83 Å
Volume 38.8 Å³ per formula unit, formation energy -0.357 eV/atom

Ru2Si3
Space group P-4c2 (No. 116), 20 atoms in the conventional cell
Cell: a = 5.549 Å, c = 8.851 Å
Si ×4 at 0.8292 0.8292 0.2500; neighbours 5 Ru at 2.33–2.59 Å
Si ×8 at 0.2089 0.6454 0.0898; neighbours 5 Ru at 2.30–2.88 Å
Ru ×2 at 0.0000 0.0000 0.0000; neighbours 8 Si at 2.42–2.59 Å, 4 Ru at 2.99 Å
Ru ×2 at 0.5000 0.5000 0.2500; neighbours 6 Si at 2.30–2.58 Å, 4 Ru at 2.98 Å
Ru ×4 at 0.0000 0.5000 0.3729; neighbours 8 Si at 2.33–2.88 Å, 4 Ru at 2.98 Å
Volume 68.1 Å³ per formula unit, formation energy -0.575 eV/atom

RuSi2
Space group Fm-3m (No. 225), 12 atoms in the conventional cell
Cell: a = 5.627 Å
Si ×8 at 0.2500 0.2500 0.7500; neighbours 4 Ru at 2.44 Å
Ru ×4 at 0.5000 0.0000 0.0000; neighbours 8 Si at 2.44 Å
Volume 44.5 Å³ per formula unit, formation energy -0.164 eV/atom
Same arrangement of atoms: Cu2S, SrF2, LaF2, ThH2

Sm2Ru3Si5
Space group Pmn2_1 (No. 31), 40 atoms in the conventional cell
Cell: a = 5.666 Å, b = 10.715 Å, c = 10.704 Å
Sm ×2 at 0.5000 0.1756 0.7353; neighbours 9 Si at 2.84–3.04 Å, 7 Ru at 3.16–3.67 Å, 4 Sm at 3.76–4.03 Å
Sm ×2 at 0.5000 0.0151 0.4225; neighbours 9 Si at 2.83–3.22 Å, 7 Ru at 3.15–3.71 Å, 4 Sm at 3.70–4.03 Å
Sm ×2 at 0.5000 0.4848 0.5702; neighbours 9 Si at 2.84–3.26 Å, 7 Ru at 3.18–3.63 Å, 4 Sm at 3.70–4.08 Å
Sm ×2 at 0.5000 0.3223 0.2654; neighbours 9 Si at 2.82–3.28 Å, 7 Ru at 3.18–3.66 Å, 4 Sm at 3.70–4.08 Å
Si ×2 at 0.5000 0.7246 0.6822; neighbours 4 Ru at 2.41–2.46 Å, 2 Si at 2.53 Å, 3 Sm at 2.84–3.01 Å
Si ×2 at 0.5000 0.0711 0.9794; neighbours 4 Ru at 2.40–2.49 Å, 2 Si at 2.53 Å, 3 Sm at 2.84–3.04 Å
Si ×2 at 0.5000 0.4303 0.0257; neighbours 4 Ru at 2.40–2.46 Å, 2 Si at 2.53 Å, 3 Sm at 2.82–3.01 Å
Si ×2 at 0.5000 0.7705 0.3232; neighbours 4 Ru at 2.39–2.49 Å, 2 Si at 2.54 Å, 3 Sm at 2.83–3.04 Å
Si ×4 at 0.2746 0.4165 0.8218; neighbours 3 Ru at 2.45–2.63 Å, 3 Si at 2.53–2.55 Å, 4 Sm at 3.03–3.26 Å
Si ×4 at 0.2751 0.9285 0.6660; neighbours 3 Ru at 2.46–2.60 Å, 3 Si at 2.53–2.55 Å, 4 Sm at 3.03–3.28 Å
Si ×4 at 0.2645 0.7504 0.0015; neighbours 4 Ru at 2.44–2.48 Å, 4 Sm at 3.02–3.05 Å
Ru ×4 at 0.7498 0.2508 0.0022; neighbours 6 Si at 2.39–2.63 Å, 2 Ru at 2.83 Å, 4 Sm at 3.25–3.29 Å
Ru ×2 at 0.5000 0.8741 0.8566; neighbours 6 Si at 2.44–2.49 Å, 2 Ru at 2.89–2.92 Å, 5 Sm at 3.15–3.66 Å
Ru ×2 at 0.5000 0.8978 0.1282; neighbours 6 Si at 2.45–2.49 Å, 2 Ru at 2.92–2.94 Å, 5 Sm at 3.16–3.71 Å
Ru ×2 at 0.5000 0.6051 0.8786; neighbours 6 Si at 2.44–2.47 Å, 2 Ru at 2.89–2.91 Å, 5 Sm at 3.18–3.63 Å
Ru ×2 at 0.5000 0.6241 0.1498; neighbours 6 Si at 2.43–2.48 Å, 2 Ru at 2.91–2.94 Å, 5 Sm at 3.18–3.67 Å
Volume 162.5 Å³ per formula unit, formation energy -0.841 eV/atom

Sm3Ru2Si2
Space group Pbcm (No. 57), 28 atoms in the conventional cell
Cell: a = 5.637 Å, b = 7.638 Å, c = 13.382 Å
Sm ×4 at 0.6285 0.7554 0.7500; neighbours 5 Si at 2.97–3.35 Å, 4 Ru at 2.98–3.15 Å, 8 Sm at 3.56–4.08 Å
Sm ×8 at 0.1461 0.9010 0.5999; neighbours 4 Ru at 2.86–3.08 Å, 5 Si at 3.02–3.52 Å, 8 Sm at 3.49–4.16 Å
Si ×4 at 0.1424 0.6055 0.7500; neighbours 2 Ru at 2.52 Å, 7 Sm at 2.97–3.12 Å
Si ×4 at 0.6060 0.7500 0.5000; neighbours 4 Ru at 2.46–2.51 Å, 8 Sm at 3.14–3.52 Å
Ru ×8 at 0.3563 0.5287 0.5908; neighbours 3 Si at 2.46–2.52 Å, 6 Sm at 2.86–3.15 Å, 1 Ru at 2.95 Å
Volume 144.1 Å³ per formula unit, formation energy -0.691 eV/atom

TaRu2Si
Space group Cm (No. 8), 8 atoms in the conventional cell
Cell: a = 9.170 Å, b = 3.043 Å, c = 4.290 Å, β = 107.69 °
Ta ×2 at 0.9994 0.5000 0.5437; neighbours 8 Ru at 2.59–3.66 Å, 4 Si at 2.83–3.04 Å, 2 Ta at 3.04 Å
Si ×2 at 0.7413 0.0000 0.1922; neighbours 7 Ru at 2.51–2.72 Å, 4 Ta at 2.83–3.04 Å
Ru ×2 at 0.7455 0.5000 0.6999; neighbours 4 Ta at 2.61–3.66 Å, 4 Si at 2.61–2.65 Å, 6 Ru at 2.90–3.04 Å
Ru ×2 at 0.0137 0.0000 0.0642; neighbours 3 Si at 2.51–2.72 Å, 4 Ta at 2.59–2.67 Å, 6 Ru at 2.90–3.04 Å
Volume 57.0 Å³ per formula unit, formation energy -0.412 eV/atom

TaRuSi
Space group Ima2 (No. 46), 36 atoms in the conventional cell
Cell: a = 7.203 Å, b = 11.151 Å, c = 6.461 Å
Ta ×4 at 0.2500 0.8033 0.7922; neighbours 5 Si at 2.63–2.85 Å, 6 Ru at 2.76–2.85 Å, 6 Ta at 3.29–3.61 Å
Ta ×4 at 0.7500 0.7190 0.2790; neighbours 6 Si at 2.56–3.34 Å, 6 Ru at 2.87–3.19 Å, 6 Ta at 3.24–3.61 Å
Ta ×4 at 0.7500 0.5018 0.9155; neighbours 5 Si at 2.64–2.70 Å, 6 Ru at 2.80–3.10 Å, 6 Ta at 3.24–3.60 Å
Si ×4 at 0.7500 0.5286 0.5004; neighbours 6 Ru at 2.43–2.45 Å, 4 Ta at 2.56–3.34 Å
Si ×8 at 0.0038 0.8330 0.4967; neighbours 3 Ru at 2.47 Å, 6 Ta at 2.63–2.68 Å
Ru ×4 at 0.0000 0.0000 0.7471; neighbours 4 Si at 2.45 Å, 6 Ta at 2.80–3.04 Å, 4 Ru at 2.80–3.60 Å
Ru ×8 at 0.0335 0.6243 0.6218; neighbours 4 Si at 2.43–2.48 Å, 6 Ta at 2.76–3.19 Å, 3 Ru at 2.80–3.12 Å
Volume 43.2 Å³ per formula unit, formation energy -0.669 eV/atom

TaRu2Si
Space group I4/mmm (No. 139), 8 atoms in the conventional cell
Cell: a = 4.124 Å, c = 6.614 Å
Ta ×2 at 0.0000 0.0000 0.0000; neighbours 8 Ru at 2.64 Å, 6 Si at 2.92–3.31 Å, 4 Ta at 4.12 Å
Si ×2 at 0.0000 0.0000 0.5000; neighbours 8 Ru at 2.64 Å, 6 Ta at 2.92–3.31 Å
Ru ×4 at 0.0000 0.5000 0.7500; neighbours 4 Ta at 2.64 Å, 4 Si at 2.64 Å, 6 Ru at 2.92–3.31 Å
Volume 56.2 Å³ per formula unit, formation energy -0.521 eV/atom
Same arrangement of atoms: HfIr2Al, ErHfIr2, HfCo2Sb

---

# Crystal structures of RuSi2 (±0.5 kcal/mol)

A) Cmce, 41.4 Å³ per formula unit, energy above the lowest 0.0 kcal/mol; a = 10.089 Å, b = 8.050 Å, c = 8.150 Å
   Si (0.372, 0.222, 0.557): 4 Ru at 2.44–2.51 Å, 3 Si at 2.55–2.59 Å
   Si (0.127, 0.551, 0.276): 4 Ru at 2.44–2.48 Å, 4 Si at 2.52–2.59 Å
   Ru (0.286, 0.500, 0.500): 8 Si at 2.44–2.47 Å, 2 Ru at 3.02 Å
   Ru (0.500, 0.312, 0.319): 8 Si at 2.44–2.51 Å, 2 Ru at 3.02 Å
B) Fm-3m, 44.5 Å³ per formula unit, energy above the lowest 23.5 kcal/mol; a = 5.627 Å
   Si (0.250, 0.250, 0.750): 4 Ru at 2.44 Å
   Ru (0.500, 0.000, 0.000): 8 Si at 2.44 Å
C) P4/mmm, 42.3 Å³ per formula unit, energy above the lowest 9.2 kcal/mol; a = 2.846 Å, c = 5.228 Å
   Si (0.000, 0.000, 0.721): 1 Si at 2.31 Å, 4 Ru at 2.49 Å
   Ru (0.500, 0.500, 0.000): 8 Si at 2.49 Å, 4 Ru at 2.85 Å

---

# QRu2Si2 in I4/mmm (No. 139): Q = Ce, Pr, Nd, Sm, Eu, Gd, Tb, Dy, Ho, Er, Tm, Yb and Lu (±0.05 eV per atom)

| compound | a (Å) | c (Å) | volume per formula unit (Å³) | energy of formation (eV per formula unit) |
| --- | --- | --- | --- | --- |
| CeRu2Si2 | 4.192 | 9.676 | 85.0 | -4.57 |
| PrRu2Si2 | 4.195 | 9.670 | 85.1 | -4.46 |
| NdRu2Si2 | 4.189 | 9.629 | 84.5 | -4.44 |
| SmRu2Si2 | 4.176 | 9.560 | 83.4 | -4.45 |
| EuRu2Si2 | 4.193 | 9.620 | 84.6 | -3.47 |
| GdRu2Si2 | 4.164 | 9.534 | 82.6 | -4.42 |
| TbRu2Si2 | 4.157 | 9.484 | 81.9 | -4.47 |
| DyRu2Si2 | 4.155 | 9.451 | 81.6 | -4.47 |
| HoRu2Si2 | 4.150 | 9.429 | 81.2 | -4.46 |
| ErRu2Si2 | 4.146 | 9.406 | 80.8 | -4.44 |
| TmRu2Si2 | 4.143 | 9.390 | 80.6 | -4.38 |
| YbRu2Si2 | 4.146 | 9.419 | 81.0 | -3.70 |
| LuRu2Si2 | 4.132 | 9.354 | 79.9 | -4.31 |

---

# TRuSi in P4/nmm (No. 129): T = La, Ce, Pr, Nd, Sm and Gd

- LaRuSi: a 4.236 Å, c 7.040 Å, energy of formation -2.29 eV per formula unit
- CeRuSi: a 4.210 Å, c 6.826 Å, energy of formation -2.45 eV per formula unit
- PrRuSi: a 4.213 Å, c 6.797 Å, energy of formation -2.38 eV per formula unit
- NdRuSi: a 4.207 Å, c 6.751 Å, energy of formation -2.38 eV per formula unit
- SmRuSi: a 4.197 Å, c 6.648 Å, energy of formation -2.40 eV per formula unit
- GdRuSi: a 4.185 Å, c 6.591 Å, energy of formation -2.40 eV per formula unit

---

# Crystal structures of MgSm3BiRu4O14 (±15 kJ/mol)

a) Cm, 280.3 Å³ per formula unit, energy above the lowest 57.8 kJ/mol
   Sm: 8 O at 2.21–2.66 Å
   Mg: 6 O at 1.95–2.49 Å
   Bi: 8 O at 2.23–2.88 Å
   Ru: 6 O at 1.99–2.11 Å
   O: 1 to 3 Sm at 2.21–2.66 Å, 0 to 1 Bi at 2.23–2.88 Å, 0 to 1 Mg at 1.95–2.49 Å, 0 to 2 Ru at 1.99–2.11 Å
b) R3m, 280.6 Å³ per formula unit, energy above the lowest 0.0 kJ/mol
   Sm: 8 O at 2.24–2.55 Å
   Mg: 6 O at 2.15 Å
   Bi: 8 O at 2.26–2.58 Å
   Ru: 6 O at 1.94–2.11 Å
   O: 1 to 3 Sm at 2.24–2.55 Å, 0 to 1 Bi at 2.26–2.58 Å, 0 to 2 Ru at 1.94–2.11 Å, 0 to 1 Mg at 2.15 Å
c) R3m, 281.0 Å³ per formula unit, energy above the lowest 59.5 kJ/mol
   Sm: 8 O at 2.24–2.67 Å
   Mg: 4 O at 1.94–1.99 Å
   Bi: 8 O at 2.11–2.76 Å
   Ru: 6 O at 1.98–2.12 Å
   O: 0 to 1 Bi at 2.11–2.76 Å, 1 to 3 Sm at 2.24–2.67 Å, 0 to 1 Mg at 1.94–1.99 Å, 0 to 2 Ru at 1.98–2.12 Å

---

# Crystal structures of Sm2Ru3Si5 (±7 meV/atom)

1) Pmn2_1, 162.5 Å³ per formula unit, energy above the lowest 0 meV/atom; a = 5.666 Å, b = 10.715 Å, c = 10.704 Å
   Sm: 9 Si at 2.82–3.28 Å, 7 Ru at 3.15–3.71 Å, 4 Sm at 3.70–4.08 Å
   Si: 3 to 4 Ru at 2.39–2.63 Å, 0 to 3 Si at 2.53–2.55 Å, 3 to 4 Sm at 2.82–3.28 Å
   Ru: 6 Si at 2.39–2.63 Å, 2 Ru at 2.83–2.94 Å, 4 to 5 Sm at 3.15–3.71 Å
2) P4/mnc, 162.3 Å³ per formula unit, energy above the lowest 3 meV/atom; a = 10.714 Å, c = 5.654 Å
   Sm: 9 Si at 2.83–3.15 Å, 7 Ru at 3.16–3.65 Å, 4 Sm at 3.72–4.07 Å
   Si: 3 to 4 Ru at 2.40–2.61 Å, 1 to 2 Si at 2.53–2.65 Å, 3 to 4 Sm at 2.83–3.15 Å
   Ru: 6 Si at 2.40–2.61 Å, 2 Ru at 2.83–2.91 Å, 4 to 5 Sm at 3.16–3.65 Å